## Lowest-energy products of mixtures of solids, 0 K (computed, from a machine-learned potential)

LuN + CrN: no products of lower energy found
Sb2Te3 + MnTe: no products of lower energy found
UF6 + 6 Na ⟶ U + 6 NaF   -292 ± 6 kcal/mol
8 PuSe2 + 3 Cr ⟶ Cr3Se4 + 4 Pu2Se3   -89 ± 20 kcal/mol
IrSe2 + PbSe: no products of lower energy found
HgSe + Os: no products of lower energy found
YI3 + LaI3: no products of lower energy found
WCl6 + 6 Cs ⟶ W + 6 CsCl   -490 ± 6 kcal/mol
ReF7 + GaF3: no products of lower energy found
SbF3 + Ag: no products of lower energy found

---

## Polymorphs of Ba2MgLuNbO6 (±7 kJ/mol)

a) R3m, 168.6 Å³ per formula unit, relative energy 23.8 kJ/mol; a = 5.837 Å, c = 17.148 Å
   Ba (0.667, 0.333, 0.604): 9 O at 2.92–3.00 Å
   Ba (0.333, 0.667, 0.365): 9 O at 2.50–3.04 Å
   Lu (0.000, 0.000, 0.495): 6 O at 2.20–2.44 Å
   Mg (0.333, 0.667, 0.533): 3 O at 1.93 Å
   Nb (0.667, 0.333, 0.353): 6 O at 1.96–2.27 Å
   O (0.831, 0.662, 0.414): 1 Nb at 1.96 Å, 1 Lu at 2.20 Å, 3 Ba at 3.00–3.04 Å
   O (0.173, 0.827, 0.594): 1 Mg at 1.93 Å, 1 Nb at 2.27 Å, 1 Lu at 2.44 Å, 3 Ba at 2.50–2.92 Å
b) Immm, 163.7 Å³ per formula unit, relative energy 0.0 kJ/mol; a = 5.851 Å, b = 6.130 Å, c = 9.130 Å
   Ba (0.500, 0.500, 0.691): 12 O at 2.85–3.45 Å
   Lu (0.000, 0.500, 0.000): 6 O at 2.14–2.36 Å
   Mg (0.500, 0.500, 0.000): 4 O at 1.98 Å
   Nb (0.000, 0.500, 0.500): 6 O at 2.11–2.20 Å
   O (0.231, 0.236, 0.500): 1 Mg at 1.98 Å, 1 Nb at 2.11 Å, 1 Lu at 2.14 Å, 4 Ba at 2.85–3.45 Å
   O (0.000, 0.500, 0.741): 1 Nb at 2.20 Å, 1 Lu at 2.36 Å, 4 Ba at 2.96–3.13 Å

---

## Polymorphs of Sr2LuNbO6 (±6 kJ/mol)

a) P2_1/c, 136.0 Å³ per formula unit, energy above the lowest 0.0 kJ/mol
   Sr: 10 O at 2.51–3.28 Å
   Lu: 6 O at 2.19 Å
   Nb: 6 O at 1.99 Å
   O: 1 Nb at 1.99 Å, 1 Lu at 2.19 Å, 3 Sr at 2.53–2.87 Å
   O: 1 Nb at 1.99 Å, 1 Lu at 2.19 Å, 3 Sr at 2.53–2.87 Å
   O: 1 Nb at 1.99 Å, 1 Lu at 2.19 Å, 4 Sr at 2.51–3.28 Å
b) Fm-3m, 139.4 Å³ per formula unit, energy above the lowest 51.2 kJ/mol
   Sr: 12 O at 2.91 Å
   Lu: 6 O at 2.15 Å
   Nb: 6 O at 1.97 Å
   O: 1 Nb at 1.97 Å, 1 Lu at 2.15 Å, 4 Sr at 2.91 Å

---

## Polymorphs of LuNbO4 (±0.9 kcal/mol)

A) C2/c, 70.1 Å³ per formula unit, relative energy 0.0 kcal/mol
   Lu: 8 O at 2.26–2.37 Å
   Nb: 6 O at 1.85–2.36 Å
   O: 2 Nb at 1.93–2.36 Å, 2 Lu at 2.27–2.37 Å
   O: 1 Nb at 1.85 Å, 2 Lu at 2.26–2.32 Å
B) P2/c, 69.9 Å³ per formula unit, relative energy 0.2 kcal/mol
   Lu: 8 O at 2.26–2.41 Å
   Nb: 6 O at 1.85–2.24 Å
   O: 2 Nb at 1.96–2.24 Å, 2 Lu at 2.27–2.41 Å
   O: 1 Nb at 1.85 Å, 2 Lu at 2.26–2.31 Å
C) C2/m, 88.0 Å³ per formula unit, relative energy 14.4 kcal/mol
   Lu: 6 O at 2.13–2.35 Å
   Nb: 6 O at 1.80–2.28 Å
   O: 2 Nb at 1.88–2.28 Å, 1 Lu at 2.16 Å
   O: 1 Nb at 1.80 Å, 1 Lu at 2.14 Å
   O: 1 Nb at 2.10 Å, 3 Lu at 2.13–2.35 Å
   O: 2 Nb at 2.01 Å, 1 Lu at 2.33 Å

---

## Crystal structures (±0.05 eV/atom)

NdLuO3
Space group Pnma (No. 62), 20 atoms in the conventional cell
Cell: a = 5.951 Å, b = 8.259 Å, c = 5.704 Å
Nd ×4 at 0.4451 0.2500 0.0168; neighbours 8 O at 2.31–3.00 Å
Lu ×4 at 0.0000 0.0000 0.0000; neighbours 6 O at 2.19–2.23 Å
O ×8 at 0.1930 0.0694 0.3100; neighbours 2 Lu at 2.19–2.20 Å, 3 Nd at 2.32–3.00 Å
O ×4 at 0.5619 0.2500 0.6314; neighbours 2 Lu at 2.23 Å, 2 Nd at 2.31–2.43 Å
Volume 70.1 Å³ per formula unit, formation energy -3.838 eV/atom

---

Sn2O
Space group Pm (No. 6), 3 atoms in the conventional cell
Cell: a = 3.106 Å, b = 3.149 Å, c = 6.646 Å, β = 103.24 °
Sn ×1 at 0.6257 0.5000 0.2532; neighbours 2 O at 2.11 Å
Sn ×1 at 0.3560 0.0000 0.7106; neighbours 1 O at 2.11 Å
O ×1 at 0.5182 0.0000 0.0362; neighbours 3 Sn at 2.11 Å
Volume 63.3 Å³ per formula unit, formation energy -0.701 eV/atom

---

Zn4RuN4
Space group P-1 (No. 2), 18 atoms in the conventional cell
Cell: a = 5.413 Å, b = 5.581 Å, c = 8.016 Å, α = 72.48 °, β = 79.67 °, γ = 66.79 °
Zn ×2 at 0.2712 0.1671 0.2175; neighbours 4 N at 1.98–2.22 Å
Zn ×2 at 0.2503 0.7560 0.9992; neighbours 4 N at 2.03–2.20 Å
Zn ×2 at 0.2548 0.9240 0.5855; neighbours 3 N at 2.00–2.15 Å
Zn ×2 at 0.7590 0.5128 0.5790; neighbours 4 N at 2.04–2.23 Å
Ru ×2 at 0.2866 0.3548 0.7980; neighbours 4 N at 1.87–2.06 Å
N ×2 at 0.0549 0.6770 0.6158; neighbours 4 Zn at 2.00–2.23 Å, 1 Ru at 2.06 Å
N ×2 at 0.1503 0.1617 0.0005; neighbours 1 Ru at 1.87 Å, 3 Zn at 1.98–2.11 Å
N ×2 at 0.5253 0.5466 0.8067; neighbours 1 Ru at 2.00 Å, 4 Zn at 2.04–2.22 Å
N ×2 at 0.5555 0.8549 0.3718; neighbours 1 Ru at 1.93 Å, 4 Zn at 2.02–2.17 Å
Volume 105.9 Å³ per formula unit, formation energy 0.341 eV/atom

---

Ca3Si6O22
Space group P1 (No. 1), 31 atoms in the conventional cell
Cell: a = 6.970 Å, b = 7.338 Å, c = 9.862 Å, α = 69.43 °, β = 88.56 °, γ = 74.46 °
Ca ×1 at 0.4737 0.3466 0.1408; neighbours 7 O at 2.16–3.11 Å
Ca ×1 at 0.5120 0.7260 0.8247; neighbours 5 O at 2.17–2.76 Å
Ca ×1 at 0.5649 0.1585 0.8434; neighbours 6 O at 2.25–2.65 Å
Si ×1 at 0.8719 0.9424 0.1609; neighbours 4 O at 1.60–1.64 Å
Si ×1 at 0.1015 0.0963 0.8987; neighbours 4 O at 1.58–1.64 Å
Si ×1 at 0.1475 0.5086 0.8785; neighbours 4 O at 1.60–1.63 Å
Si ×1 at 0.8934 0.5255 0.1339; neighbours 4 O at 1.60–1.67 Å
Si ×1 at 0.8503 0.1524 0.3704; neighbours 4 O at 1.57–1.64 Å
Si ×1 at 0.9035 0.9506 0.6950; neighbours 4 O at 1.58–1.65 Å
O ×1 at 0.0599 0.9953 0.0662; neighbours 2 Si at 1.61–1.64 Å
O ×1 at 0.9105 0.9578 0.3171; neighbours 2 Si at 1.62–1.64 Å
O ×1 at 0.9278 0.0778 0.7992; neighbours 2 Si at 1.64 Å, 1 Ca at 2.50 Å
O ×1 at 0.6668 0.0936 0.0743; neighbours 1 Si at 1.60 Å, 2 Ca at 2.25–2.27 Å
O ×1 at 0.3211 0.9971 0.8667; neighbours 1 Si at 1.58 Å, 2 Ca at 2.24–2.28 Å
O ×1 at 0.0579 0.3425 0.8515; neighbours 2 Si at 1.61–1.64 Å
O ×1 at 0.8802 0.7091 0.1905; neighbours 2 Si at 1.61 Å
O ×1 at 0.0956 0.5179 0.0385; neighbours 2 Si at 1.63–1.67 Å, 1 Ca at 2.65 Å
O ×1 at 0.0673 0.7294 0.7534; neighbours 2 Si at 1.61–1.63 Å
O ×1 at 0.9662 0.3151 0.2713; neighbours 2 Si at 1.62–1.64 Å
O ×1 at 0.3867 0.4493 0.8832; neighbours 1 Si at 1.60 Å, 3 Ca at 2.31–2.42 Å
O ×1 at 0.6967 0.5506 0.0410; neighbours 1 Si at 1.60 Å, 2 Ca at 2.28–2.40 Å
O ×1 at 0.9557 0.0696 0.5348; neighbours 2 Si at 1.60–1.63 Å
O ×1 at 0.6188 0.2524 0.3547; neighbours 1 Si at 1.57 Å, 1 Ca at 2.16 Å
O ×1 at 0.6812 0.9385 0.7154; neighbours 1 Si at 1.58 Å, 2 Ca at 2.17–2.35 Å
O ×1 at 0.3691 0.4148 0.5938; neighbours 1 O at 1.27 Å, 1 Ca at 2.65 Å
O ×1 at 0.3763 0.9034 0.4476; neighbours 1 O at 1.20 Å
O ×1 at 0.2584 0.5071 0.3730; neighbours 1 O at 1.25 Å, 1 Ca at 3.11 Å
O ×1 at 0.3778 0.9625 0.3172; neighbours 1 O at 1.20 Å, 1 Ca at 2.99 Å
O ×1 at 0.8121 0.5670 0.5435; neighbours 1 O at 1.20 Å
O ×1 at 0.3005 0.3695 0.4950; neighbours 2 O at 1.25–1.27 Å
O ×1 at 0.7036 0.5371 0.6411; neighbours 1 O at 1.20 Å, 1 Ca at 2.76 Å
Volume 453.6 Å³ per formula unit, formation energy -2.458 eV/atom

---

## Polymorphs of NdLuS3 (±0.8 kcal/mol)

1) Cmcm, 112.1 Å³ per formula unit, energy above the lowest 0.0 kcal/mol; a = 3.836 Å, b = 12.456 Å, c = 9.382 Å
   Nd (0.000, 0.253, 0.750): 8 S at 2.76–3.21 Å
   Lu (0.500, 0.500, 0.000): 6 S at 2.59–2.68 Å
   S (0.000, 0.357, 0.063): 2 Lu at 2.68 Å, 3 Nd at 2.94–3.21 Å
   S (0.500, 0.412, 0.750): 2 Lu at 2.59 Å, 2 Nd at 2.76 Å

2) Cmcm, 115.2 Å³ per formula unit, energy above the lowest 16.4 kcal/mol; a = 3.765 Å, b = 12.672 Å, c = 9.662 Å
   Nd (0.500, 0.000, 0.000): 6 S at 2.76 Å
   Lu (0.000, 0.253, 0.250): 8 S at 2.65–3.44 Å
   S (0.500, 0.106, 0.250): 2 Lu at 2.65 Å, 2 Nd at 2.76 Å
   S (0.500, 0.351, 0.079): 2 Nd at 2.77 Å, 3 Lu at 2.79–3.44 Å

---

## Crystal structures (±0.05 eV/atom)

Lu3Ni6Si2
Space group Im-3m (No. 229), 44 atoms in the conventional cell
Cell: a = 8.626 Å
Lu ×12 at 0.0000 0.0000 0.7152
Si ×8 at 0.7500 0.7500 0.2500
Ni ×24 at 0.8314 0.8314 0.5000
Volume 160.5 Å³ per formula unit, formation energy -0.684 eV/atom
Same arrangement of atoms: Tm3Ni6Al2, Ho3Ni6Al2, Dy3Ni6Al2, Pr3Ni6Si2

Lu2Ni3Si5
Space group Ibam (No. 72), 40 atoms in the conventional cell
Cell: a = 9.587 Å, b = 10.883 Å, c = 5.528 Å
Lu ×8 at 0.2648 0.8689 0.5000
Si ×4 at 0.5000 0.0000 0.7500
Si ×8 at 0.5000 0.2669 0.2500
Si ×8 at 0.8461 0.1071 0.0000
Ni ×4 at 0.5000 0.5000 0.2500
Ni ×8 at 0.6155 0.1350 0.0000
Volume 144.2 Å³ per formula unit, formation energy -0.744 eV/atom

---

## Polymorphs of NiLuO3 (±7 meV/atom)

1) P2_1/c, 50.9 Å³ per formula unit, energy above the lowest 0 meV/atom
   Lu: 9 O at 2.18–3.07 Å
   Ni: 6 O at 1.98–2.03 Å
   Ni: 6 O at 1.87–1.90 Å
   O: 2 Ni at 1.87–1.98 Å, 3 Lu at 2.18–3.07 Å
   O: 2 Ni at 1.89–2.03 Å, 3 Lu at 2.22–2.54 Å
   O: 2 Ni at 1.90–2.03 Å, 3 Lu at 2.24–2.57 Å

2) Pnma, 50.9 Å³ per formula unit, energy above the lowest 7 meV/atom
   Lu: 9 O at 2.19–3.06 Å
   Ni: 6 O at 1.90–2.04 Å
   O: 2 Ni at 1.90 Å, 3 Lu at 2.19–3.06 Å
   O: 2 Ni at 1.91–2.04 Å, 3 Lu at 2.24–2.51 Å

---

## Reaction energies between solids at 0 K

2 Lu2O3 + 3 ZrF4 = 4 LuF3 + 3 ZrO2   -441 ± 40 kJ/mol
Nd2S3 + 2 LuN = 2 NdN + Lu2S3   204 ± 30 kJ/mol

---

## TLu2O4, T = Ca, Sr and Ba, space group Pnma (No. 62) (±0.03 eV/atom)

compound,a (Å),b (Å),c (Å),volume per formula unit (Å³),formation energy from the elements (eV/atom)
CaLu2O4,9.667,3.286,11.536,91.6,-3.747
SrLu2O4,9.928,3.326,11.710,96.7,-3.744
BaLu2O4,10.253,3.371,11.906,102.9,-3.692